## Relaxed crystal structures (calculated, from a machine-learned potential, ±3 kJ/mol per atom)

CaV4P4O20
Space group P1 (No. 1), 29 atoms in the conventional cell
Cell: a = 5.046 Å, b = 7.466 Å, c = 10.113 Å, α = 95.85 °, β = 95.95 °, γ = 109.09 °
Ca ×1 at 0.4417 0.7821 0.2796; neighbours 7 O at 2.38–2.47 Å
V ×1 at 0.4354 0.5047 0.5341; neighbours 6 O at 1.57–2.42 Å
V ×1 at 0.0878 0.1120 0.2605; neighbours 5 O at 1.60–2.07 Å
V ×1 at 0.4880 0.0358 0.7530; neighbours 5 O at 1.56–1.95 Å
V ×1 at 0.6038 0.5463 0.0348; neighbours 5 O at 1.61–1.99 Å
P ×1 at 0.1869 0.8320 0.0048; neighbours 4 O at 1.51–1.55 Å
P ×1 at 0.7991 0.1999 0.5105; neighbours 4 O at 1.52–1.54 Å
P ×1 at 0.9486 0.2395 0.9888; neighbours 4 O at 1.50–1.56 Å
P ×1 at 0.0537 0.7820 0.4878; neighbours 4 O at 1.51–1.57 Å
O ×1 at 0.3344 0.6898 0.0399; neighbours 1 P at 1.53 Å, 1 V at 1.99 Å, 1 Ca at 2.41 Å
O ×1 at 0.1146 0.3051 0.5599; neighbours 1 P at 1.53 Å, 1 V at 1.87 Å
O ×1 at 0.7272 0.6135 0.1924; neighbours 1 V at 1.61 Å, 1 Ca at 2.38 Å
O ×1 at 0.8551 0.1271 0.1053; neighbours 1 P at 1.54 Å, 1 V at 1.90 Å
O ×1 at 0.7629 0.1046 0.3641; neighbours 1 P at 1.54 Å, 1 V at 2.02 Å, 1 Ca at 2.43 Å
O ×1 at 0.8381 0.0990 0.8537; neighbours 1 P at 1.56 Å, 1 V at 1.83 Å
O ×1 at 0.6730 0.0435 0.5945; neighbours 1 P at 1.52 Å, 1 V at 1.93 Å
O ×1 at 0.5143 0.6138 0.6813; neighbours 1 V at 1.57 Å
O ×1 at 0.8711 0.7428 0.9574; neighbours 1 P at 1.51 Å, 1 V at 1.93 Å
O ×1 at 0.2694 0.3178 0.0040; neighbours 1 P at 1.52 Å, 1 V at 1.94 Å
O ×1 at 0.6539 0.3499 0.5268; neighbours 1 P at 1.53 Å, 1 V at 1.84 Å
O ×1 at 0.1919 0.6277 0.4485; neighbours 1 P at 1.57 Å, 1 V at 1.94 Å, 1 Ca at 2.39 Å
O ×1 at 0.4357 0.2304 0.7595; neighbours 1 V at 1.56 Å
O ×1 at 0.3195 0.9394 0.8947; neighbours 1 P at 1.52 Å, 1 V at 1.83 Å
O ×1 at 0.7286 0.6926 0.4576; neighbours 1 P at 1.54 Å, 1 V at 1.96 Å, 1 Ca at 2.47 Å
O ×1 at 0.2463 0.9623 0.1421; neighbours 1 P at 1.55 Å, 1 V at 1.96 Å, 1 Ca at 2.38 Å
O ×1 at 0.1497 0.9273 0.3902; neighbours 1 P at 1.54 Å, 1 V at 2.07 Å, 1 Ca at 2.40 Å
O ×1 at 0.3020 0.3256 0.3097; neighbours 2 V at 1.60–2.42 Å
O ×1 at 0.8157 0.3916 0.9802; neighbours 1 P at 1.50 Å, 1 V at 1.89 Å
O ×1 at 0.1517 0.8619 0.6344; neighbours 1 P at 1.51 Å, 1 V at 1.95 Å
Volume 354.4 Å³ per formula unit, formation energy −7098 kJ/mol

CaVP2O7
Space group P2_1/c (No. 14), 44 atoms in the conventional cell
Cell: a = 7.331 Å, b = 8.714 Å, c = 9.067 Å, β = 116.65 °
Ca ×4 at 0.2371 0.9492 0.3863; neighbours 7 O at 2.28–2.94 Å
V ×4 at 0.7349 0.0678 0.1195; neighbours 6 O at 2.11–2.18 Å
P ×4 at 0.5389 0.7319 0.7319; neighbours 4 O at 1.51–1.59 Å
P ×4 at 0.0327 0.2497 0.4691; neighbours 4 O at 1.51–1.60 Å
O ×4 at 0.2507 0.1982 0.6097; neighbours 2 P at 1.59 Å, 1 Ca at 2.94 Å
O ×4 at 0.5486 0.6234 0.1440; neighbours 1 P at 1.51 Å, 2 Ca at 2.29–2.51 Å
O ×4 at 0.0560 0.3928 0.3854; neighbours 1 P at 1.51 Å, 1 V at 2.18 Å, 1 Ca at 2.49 Å
O ×4 at 0.4887 0.0886 0.8726; neighbours 1 P at 1.52 Å, 2 V at 2.16 Å
O ×4 at 0.9760 0.1066 0.3614; neighbours 1 P at 1.52 Å, 1 V at 2.14 Å, 1 Ca at 2.28 Å
O ×4 at 0.8956 0.2314 0.0520; neighbours 1 P at 1.51 Å, 1 V at 2.11 Å, 1 Ca at 2.31 Å
O ×4 at 0.3858 0.7579 0.3010; neighbours 1 P at 1.51 Å, 1 V at 2.15 Å, 1 Ca at 2.31 Å
Volume 129.4 Å³ per formula unit, formation energy −2969 kJ/mol

CaV2P2O8
Space group C2/c (No. 15), 104 atoms in the conventional cell
Cell: a = 16.649 Å, b = 4.945 Å, c = 17.095 Å, β = 116.60 °
Ca ×8 at 0.3459 0.8415 0.3504; neighbours 7 O at 2.28–2.64 Å
V ×8 at 0.0957 0.2752 0.4593; neighbours 6 O at 2.06–2.68 Å
V ×4 at 0.7500 0.2500 0.5000; neighbours 6 O at 2.08–2.38 Å
V ×4 at 0.0000 0.6940 0.7500; neighbours 6 O at 2.08–2.34 Å
P ×8 at 0.2234 0.2788 0.3680; neighbours 4 O at 1.51–1.55 Å
P ×8 at 0.0104 0.7833 0.1137; neighbours 4 O at 1.52–1.55 Å
O ×8 at 0.7393 0.4355 0.6052; neighbours 1 P at 1.53 Å, 1 V at 2.10 Å, 1 Ca at 2.33 Å
O ×8 at 0.4359 0.2210 0.4372; neighbours 1 P at 1.53 Å, 1 V at 2.06 Å, 1 Ca at 2.44 Å
O ×8 at 0.9089 0.7350 0.0535; neighbours 1 P at 1.55 Å, 3 V at 2.28–2.68 Å
O ×8 at 0.7199 0.9102 0.5539; neighbours 1 P at 1.55 Å, 2 V at 2.08 Å, 1 Ca at 2.64 Å
O ×8 at 0.0478 0.5979 0.1928; neighbours 1 P at 1.52 Å, 1 V at 2.09 Å, 1 Ca at 2.54 Å
O ×8 at 0.0231 0.9137 0.6404; neighbours 1 P at 1.55 Å, 2 V at 2.16–2.34 Å, 1 Ca at 2.46 Å
O ×8 at 0.8734 0.7361 0.6450; neighbours 1 P at 1.53 Å, 2 V at 2.07 Å
O ×8 at 0.7324 0.3203 0.7887; neighbours 1 P at 1.51 Å, 2 Ca at 2.28–2.39 Å
Volume 157.3 Å³ per formula unit, formation energy −3388 kJ/mol


## Relaxed crystal structures (±0.03 eV per atom)

### CaV4P4O20
Space group P1 (No. 1), 29 atoms in the conventional cell
Cell: a = 5.102 Å, b = 7.256 Å, c = 10.251 Å, α = 108.65 °, β = 90.72 °, γ = 108.56 °
Ca ×1; neighbours 8 O at 2.25–3.12 Å
V ×1; neighbours 6 O at 1.59–2.68 Å
V ×1; neighbours 6 O at 1.60–2.31 Å
V ×1; neighbours 6 O at 1.60–2.17 Å
V ×1; neighbours 6 O at 1.64–2.22 Å
P ×1; neighbours 4 O at 1.51–1.56 Å
P ×1; neighbours 4 O at 1.50–1.58 Å
P ×1; neighbours 4 O at 1.53–1.55 Å
P ×1; neighbours 4 O at 1.51–1.55 Å
O ×1; neighbours 1 P at 1.51 Å, 1 V at 1.88 Å
O ×1; neighbours 1 P at 1.50 Å, 1 V at 1.93 Å
O ×1; neighbours 2 V at 1.64–2.31 Å, 1 Ca at 2.37 Å
O ×1; neighbours 1 P at 1.55 Å, 1 V at 1.98 Å, 1 Ca at 3.12 Å
O ×1; neighbours 1 P at 1.58 Å, 1 V at 1.85 Å
O ×1; neighbours 1 P at 1.53 Å, 1 V at 1.89 Å
O ×1; neighbours 1 P at 1.54 Å, 1 V at 1.88 Å
O ×1; neighbours 2 V at 1.59–2.17 Å
O ×1; neighbours 1 P at 1.52 Å, 1 V at 1.89 Å
O ×1; neighbours 1 P at 1.54 Å, 1 V at 2.03 Å, 1 Ca at 2.35 Å
O ×1; neighbours 1 P at 1.51 Å, 1 V at 1.90 Å
O ×1; neighbours 1 P at 1.55 Å, 1 V at 2.01 Å, 1 Ca at 2.31 Å
O ×1; neighbours 2 V at 1.60–2.22 Å
O ×1; neighbours 1 P at 1.52 Å, 1 V at 1.88 Å
O ×1; neighbours 1 P at 1.54 Å, 1 V at 2.01 Å, 1 Ca at 2.25 Å
O ×1; neighbours 1 P at 1.56 Å, 1 V at 1.87 Å
O ×1; neighbours 1 P at 1.55 Å, 1 V at 1.97 Å, 1 Ca at 2.81 Å
O ×1; neighbours 2 V at 1.60–2.68 Å, 1 Ca at 2.40 Å
O ×1; neighbours 1 P at 1.53 Å, 1 V at 2.09 Å, 1 Ca at 2.26 Å
O ×1; neighbours 1 P at 1.51 Å, 1 V at 1.95 Å
Volume 338.1 Å³ per formula unit, formation energy -73.46 eV per formula unit

---

### CaV3P3O13
Space group P2_1/m (No. 11), 40 atoms in the conventional cell
Cell: a = 7.437 Å, b = 6.391 Å, c = 10.131 Å, β = 99.92 °
Ca ×2; neighbours 7 O at 2.41–2.48 Å
V ×2; neighbours 6 O at 1.87–2.13 Å
V ×2; neighbours 5 O at 1.86–2.02 Å
V ×2; neighbours 6 O at 1.99–2.11 Å
P ×2; neighbours 4 O at 1.52–1.54 Å
P ×2; neighbours 4 O at 1.52–1.56 Å
P ×2; neighbours 4 O at 1.52–1.55 Å
O ×2; neighbours 1 P at 1.55 Å, 2 V at 1.95–2.11 Å
O ×4; neighbours 1 P at 1.53 Å, 1 V at 2.02 Å, 1 Ca at 2.48 Å
O ×2; neighbours 1 P at 1.52 Å, 1 V at 1.89 Å
O ×4; neighbours 1 P at 1.53 Å, 1 V at 2.00 Å, 1 Ca at 2.45 Å
O ×2; neighbours 1 P at 1.52 Å, 1 V at 1.94 Å
O ×2; neighbours 3 V at 1.87–1.99 Å
O ×2; neighbours 1 P at 1.54 Å, 1 V at 1.86 Å
O ×4; neighbours 1 P at 1.52 Å, 1 V at 2.01 Å, 1 Ca at 2.45 Å
O ×2; neighbours 1 P at 1.52 Å, 1 V at 2.13 Å, 1 Ca at 2.41 Å
O ×2; neighbours 1 P at 1.56 Å, 2 V at 2.11 Å
Volume 237.2 Å³ per formula unit, formation energy -54.82 eV per formula unit

---

### CaVP2O7
Space group P-1 (No. 2), 22 atoms in the conventional cell
Cell: a = 6.463 Å, b = 6.553 Å, c = 6.557 Å, α = 66.08 °, β = 82.96 °, γ = 87.42 °
Ca ×2; neighbours 8 O at 2.30–3.08 Å
V ×2; neighbours 6 O at 2.14–2.19 Å
P ×2; neighbours 4 O at 1.51–1.61 Å
P ×2; neighbours 4 O at 1.49–1.57 Å
O ×2; neighbours 1 P at 1.52 Å, 1 V at 2.15 Å, 1 Ca at 2.34 Å
O ×2; neighbours 1 P at 1.51 Å, 1 V at 2.14 Å, 1 Ca at 2.54 Å
O ×2; neighbours 1 P at 1.51 Å, 1 V at 2.19 Å, 1 Ca at 2.58 Å
O ×2; neighbours 1 P at 1.49 Å, 2 Ca at 2.30–2.34 Å
O ×2; neighbours 1 P at 1.52 Å, 1 V at 2.16 Å, 2 Ca at 2.39–3.08 Å
O ×2; neighbours 2 P at 1.57–1.61 Å
O ×2; neighbours 1 P at 1.54 Å, 2 V at 2.17 Å, 1 Ca at 2.71 Å
Volume 126.0 Å³ per formula unit, formation energy -31.03 eV per formula unit

---

### CaVP4O12
Space group C2/c (No. 15), 72 atoms in the conventional cell
Cell: a = 12.189 Å, b = 8.701 Å, c = 9.992 Å, β = 118.70 °
Ca ×4; neighbours 6 O at 2.24–2.41 Å
V ×4; neighbours 6 O at 2.09–2.15 Å
P ×8; neighbours 4 O at 1.46–1.59 Å
P ×8; neighbours 4 O at 1.46–1.60 Å
O ×8; neighbours 2 P at 1.59 Å
O ×8; neighbours 2 P at 1.59 Å
O ×8; neighbours 1 P at 1.46 Å, 1 V at 2.09 Å
O ×8; neighbours 1 P at 1.50 Å, 1 V at 2.14 Å, 1 Ca at 2.33 Å
O ×8; neighbours 1 P at 1.50 Å, 1 V at 2.15 Å, 1 Ca at 2.41 Å
O ×8; neighbours 1 P at 1.46 Å, 1 Ca at 2.24 Å
Volume 232.4 Å³ per formula unit, formation energy -47.83 eV per formula unit